## Relaxed crystal structures (calculated, ±1.5 kcal/mol per atom)

### Ba4Fe3Se10
Space group P2_1/c (No. 14), 34 atoms in the conventional cell
Cell: a = 8.828 Å, b = 8.768 Å, c = 12.588 Å, β = 112.83 °
Ba ×4; neighbours 10 Se at 3.26–4.04 Å
Ba ×4; neighbours 10 Se at 3.23–3.97 Å
Fe ×2; neighbours 2 Fe at 2.65 Å, 6 Se at 2.66–2.69 Å
Fe ×4; neighbours 5 Se at 2.40–2.56 Å, 1 Fe at 2.65 Å
Se ×4; neighbours 1 Se at 2.44 Å, 1 Fe at 2.52 Å, 4 Ba at 3.25–4.04 Å
Se ×4; neighbours 1 Se at 2.44 Å, 1 Fe at 2.56 Å, 4 Ba at 3.23–3.97 Å
Se ×4; neighbours 2 Fe at 2.46–2.66 Å, 4 Ba at 3.32–3.52 Å
Se ×4; neighbours 2 Fe at 2.40–2.69 Å, 4 Ba at 3.26–3.40 Å
Se ×4; neighbours 2 Fe at 2.47–2.68 Å, 4 Ba at 3.26–3.51 Å
Volume 449.0 Å³ per formula unit, formation energy -516 kcal/mol

### ThPb
Space group P4/mmm (No. 123), 2 atoms in the conventional cell
Cell: a = 3.611 Å, c = 4.443 Å
Th ×1; neighbours 8 Pb at 3.38 Å, 10 Th at 3.61–5.11 Å
Pb ×1; neighbours 8 Th at 3.38 Å, 4 Pb at 3.61 Å
Volume 57.9 Å³ per formula unit, formation energy -22 kcal/mol
Same arrangement of atoms: ZrAu, SmTl

## Relaxed crystal structures (±1.2 kcal/mol per atom)

### CaMg6La
Space group Amm2 (No. 38), 16 atoms in the conventional cell
Cell: a = 5.211 Å, b = 7.273 Å, c = 11.470 Å
Ca ×2; neighbours 12 Mg at 3.38–3.65 Å, 2 La at 4.19 Å
La ×2; neighbours 12 Mg at 3.36–3.64 Å, 2 Ca at 4.19 Å
Mg ×4; neighbours 7 Mg at 3.16–3.43 Å, 2 La at 3.36 Å, 2 Ca at 3.38–3.43 Å
Mg ×2; neighbours 8 Mg at 3.16–3.43 Å, 2 La at 3.39 Å, 2 Ca at 3.65 Å
Mg ×4; neighbours 7 Mg at 3.10–3.50 Å, 2 Ca at 3.39 Å, 2 La at 3.40–3.43 Å
Mg ×2; neighbours 8 Mg at 3.16–3.50 Å, 2 Ca at 3.42 Å, 2 La at 3.64 Å
Volume 217.3 Å³ per formula unit, formation energy -13 kcal/mol

---

### Rb2TlScF6
Space group Fm-3m (No. 225), 40 atoms in the conventional cell
Cell: a = 9.206 Å
Rb ×8; neighbours 12 F at 3.27 Å
Sc ×4; neighbours 6 F at 2.00 Å
Tl ×4; neighbours 6 F at 2.60 Å
F ×24; neighbours 1 Sc at 2.00 Å, 1 Tl at 2.60 Å, 4 Rb at 3.27 Å
Volume 195.0 Å³ per formula unit, formation energy -752 kcal/mol
Same arrangement of atoms: Cs2KInF6, LaEu2NbO6, Ba2CaWO6, CsRb2LuCl6

---

### LuNi5
Space group P6/mmm (No. 191), 6 atoms in the conventional cell
Cell: a = 4.810 Å, c = 3.932 Å
Lu ×1; neighbours 18 Ni at 2.78–3.11 Å, 2 Lu at 3.93 Å
Ni ×3; neighbours 8 Ni at 2.41 Å, 4 Lu at 3.11 Å
Ni ×2; neighbours 9 Ni at 2.41–2.78 Å, 3 Lu at 2.78 Å
Volume 78.8 Å³ per formula unit, formation energy -43 kcal/mol
Same arrangement of atoms: ThIr5, LaPt5, ErZn5, TbCu5

---

### BaLaBr5
Space group P2_1/m (No. 11), 14 atoms in the conventional cell
Cell: a = 7.903 Å, b = 4.613 Å, c = 13.537 Å, β = 92.35 °
Ba ×2; neighbours 8 Br at 3.15–3.55 Å
La ×2; neighbours 7 Br at 2.90–3.10 Å
Br ×2; neighbours 1 La at 2.94 Å, 2 Ba at 3.38 Å
Br ×2; neighbours 3 Ba at 3.15–3.20 Å
Br ×2; neighbours 3 La at 3.06–3.10 Å
Br ×2; neighbours 1 La at 2.90 Å, 2 Ba at 3.37 Å
Br ×2; neighbours 2 La at 2.99 Å, 1 Ba at 3.55 Å
Volume 246.6 Å³ per formula unit, formation energy -375 kcal/mol

---

### KErS2O10
Space group P2_1/c (No. 14), 56 atoms in the conventional cell
Cell: a = 10.818 Å, b = 7.954 Å, c = 9.619 Å, β = 104.41 °
K ×4; neighbours 8 O at 2.58–3.20 Å
Er ×4; neighbours 9 O at 2.22–2.91 Å
S ×4; neighbours 4 O at 1.44–1.49 Å
S ×4; neighbours 4 O at 1.45–1.49 Å
O ×4; neighbours 1 S at 1.49 Å, 1 Er at 2.37 Å, 1 K at 2.91 Å
O ×4; neighbours 1 S at 1.49 Å, 1 Er at 2.33 Å, 1 K at 2.88 Å
O ×4; neighbours 1 S at 1.47 Å, 1 Er at 2.22 Å
O ×4; neighbours 1 S at 1.48 Å, 1 Er at 2.25 Å
O ×4; neighbours 1 S at 1.45 Å, 2 K at 2.66–2.70 Å
O ×4; neighbours 1 Er at 2.58 Å, 1 K at 2.94 Å
O ×4; neighbours 1 S at 1.44 Å, 1 K at 2.58 Å
O ×4; neighbours 1 S at 1.49 Å, 2 Er at 2.26–2.91 Å
O ×4; neighbours 1 S at 1.48 Å, 1 Er at 2.31 Å, 1 K at 2.97 Å
O ×4; neighbours 1 Er at 2.60 Å, 1 K at 3.20 Å
Volume 200.4 Å³ per formula unit, formation energy -529 kcal/mol

---

### Li3V4F19
Space group P-1 (No. 2), 52 atoms in the conventional cell
Cell: a = 5.129 Å, b = 10.169 Å, c = 11.957 Å, α = 108.48 °, β = 92.76 °, γ = 102.68 °
Li ×2; neighbours 6 F at 1.86–2.21 Å
Li ×2; neighbours 6 F at 1.90–2.16 Å
Li ×2; neighbours 6 F at 1.89–2.19 Å
V ×2; neighbours 7 F at 1.77–2.04 Å
V ×2; neighbours 7 F at 1.74–2.03 Å
V ×2; neighbours 7 F at 1.79–2.04 Å
V ×2; neighbours 7 F at 1.77–2.07 Å
F ×2; neighbours 1 V at 1.77 Å, 1 Li at 2.02 Å
F ×2; neighbours 2 V at 1.94–1.97 Å
F ×2; neighbours 1 V at 1.77 Å, 2 Li at 2.07–2.21 Å
F ×2; neighbours 2 V at 1.93–1.99 Å
F ×2; neighbours 1 V at 1.81 Å, 1 Li at 1.86 Å
F ×2; neighbours 2 V at 1.97–2.04 Å, 1 Li at 2.05 Å
F ×2; neighbours 2 V at 1.95–2.04 Å, 1 Li at 1.99 Å
F ×2; neighbours 2 V at 1.97–2.02 Å, 1 Li at 2.05 Å
F ×2; neighbours 2 V at 1.95–2.03 Å, 1 Li at 1.99 Å
F ×2; neighbours 1 V at 1.81 Å, 1 Li at 1.90 Å
F ×2; neighbours 2 V at 1.94 Å
F ×2; neighbours 1 V at 1.82 Å, 1 Li at 1.90 Å
F ×2; neighbours 1 V at 1.74 Å, 1 Li at 2.05 Å
F ×2; neighbours 1 V at 1.80 Å, 1 Li at 1.89 Å
F ×2; neighbours 1 V at 1.78 Å, 2 Li at 2.16–2.19 Å
F ×2; neighbours 2 V at 1.92 Å
F ×2; neighbours 1 V at 1.77 Å, 1 Li at 1.95 Å
F ×2; neighbours 1 V at 1.79 Å, 2 Li at 2.02–2.13 Å
F ×2; neighbours 2 V at 1.95–2.07 Å, 1 Li at 2.00 Å
Volume 286.2 Å³ per formula unit, formation energy -1747 kcal/mol

---

### CaMg5
Space group Amm2 (No. 38), 12 atoms in the conventional cell
Cell: a = 5.293 Å, b = 3.407 Å, c = 17.155 Å
Ca ×2; neighbours 10 Mg at 3.32–3.45 Å, 2 Ca at 3.41 Å
Mg ×2; neighbours 12 Mg at 3.18–3.41 Å
Mg ×2; neighbours 6 Mg at 3.18–3.41 Å, 4 Ca at 3.32 Å
Mg ×2; neighbours 8 Mg at 3.26–3.41 Å, 2 Ca at 3.35 Å
Mg ×2; neighbours 10 Mg at 3.15–3.41 Å, 2 Ca at 3.45 Å
Mg ×2; neighbours 10 Mg at 3.15–3.41 Å, 2 Ca at 3.39 Å
Volume 154.7 Å³ per formula unit, formation energy 4 kcal/mol

---

### PtN2
Space group Pnnm (No. 58), 6 atoms in the conventional cell
Cell: a = 3.706 Å, b = 4.801 Å, c = 3.154 Å
Pt ×2; neighbours 6 N at 2.06 Å
N ×4; neighbours 1 N at 1.42 Å, 3 Pt at 2.06 Å
Volume 28.1 Å³ per formula unit, formation energy 41 kcal/mol